## Ba2MnNbO6 polymorphs (calculated, machine-learned potential, ±6 kJ/mol)

A) I4/mmm, 131.8 Å³ per formula unit, relative energy 0.0 kJ/mol; a = 5.580 Å, c = 8.467 Å
   Ba (0.500, 0.000, 0.250): 12 O at 2.79–2.89 Å
   Mn (0.500, 0.500, 0.000): 6 O at 1.94–2.28 Å
   Nb (0.000, 0.000, 0.000): 6 O at 1.96–2.01 Å
   O (0.000, 0.000, 0.231): 1 Nb at 1.96 Å, 1 Mn at 2.28 Å, 4 Ba at 2.79 Å
   O (0.754, 0.754, 0.500): 1 Mn at 1.94 Å, 1 Nb at 2.01 Å, 4 Ba at 2.89 Å
B) C2/c, 131.7 Å³ per formula unit, relative energy 1.7 kJ/mol; a = 9.776 Å, b = 5.779 Å, c = 9.800 Å, β = 107.9 °
   Ba (0.625, 0.758, 0.625): 12 O at 2.76–2.95 Å
   Mn (0.250, 0.250, 0.000): 6 O at 1.95–2.22 Å
   Nb (0.500, 0.261, 0.750): 6 O at 1.91–2.07 Å
   O (0.874, 0.020, 0.627): 1 Mn at 1.96 Å, 1 Nb at 2.07 Å, 4 Ba at 2.78–2.95 Å
   O (0.881, 0.467, 0.129): 1 Nb at 1.91 Å, 1 Mn at 2.22 Å, 4 Ba at 2.76–2.90 Å
   O (0.373, 0.266, 0.877): 1 Mn at 1.95 Å, 1 Nb at 2.00 Å, 4 Ba at 2.84–2.94 Å
C) Pnma, 131.8 Å³ per formula unit, relative energy 1.0 kJ/mol; a = 11.527 Å, b = 7.912 Å, c = 5.780 Å
   Ba (0.375, 1.000, 0.738): 12 O at 2.77–2.94 Å
   Mn (0.374, 0.250, 0.239): 6 O at 1.95–2.28 Å
   Nb (0.375, 0.750, 0.236): 6 O at 1.91–2.09 Å
   O (0.253, 0.750, 0.460): 1 Nb at 1.91 Å, 1 Mn at 2.18 Å, 4 Ba at 2.79–2.90 Å
   O (0.501, 0.250, 0.017): 1 Mn at 1.95 Å, 1 Nb at 2.04 Å, 4 Ba at 2.82–2.94 Å
   O (0.750, 0.750, 0.526): 1 Mn at 1.97 Å, 1 Nb at 2.09 Å, 4 Ba at 2.80–2.89 Å
   O (0.007, 0.250, 0.969): 1 Nb at 1.91 Å, 1 Mn at 2.28 Å, 4 Ba at 2.77–2.86 Å
   O (0.375, 0.497, 0.232): 1 Mn at 1.95 Å, 1 Nb at 2.00 Å, 4 Ba at 2.86–2.92 Å


## Ba2MnTaO6 polymorphs

1) Pnma, 131.9 Å³ per formula unit, relative energy 2.7 kJ/mol
   Ba: 12 O at 2.76–2.95 Å
   Ta: 6 O at 1.92–2.08 Å
   Mn: 6 O at 1.95–2.28 Å
   O: 1 Ta at 1.93 Å, 1 Mn at 2.28 Å, 4 Ba at 2.76–2.85 Å
   O: 1 Ta at 1.92 Å, 1 Mn at 2.17 Å, 4 Ba at 2.79–2.90 Å
   O: 1 Mn at 1.95 Å, 1 Ta at 2.03 Å, 4 Ba at 2.82–2.95 Å
   O: 1 Mn at 1.98 Å, 1 Ta at 2.08 Å, 4 Ba at 2.80–2.88 Å
   O: 1 Mn at 1.95 Å, 1 Ta at 2.00 Å, 4 Ba at 2.87–2.92 Å
2) I4/mmm, 132.0 Å³ per formula unit, relative energy 0.0 kJ/mol
   Ba: 12 O at 2.79–2.90 Å
   Ta: 6 O at 1.97–2.00 Å
   Mn: 6 O at 1.94–2.28 Å
   O: 1 Ta at 1.97 Å, 1 Mn at 2.28 Å, 4 Ba at 2.79 Å
   O: 1 Mn at 1.94 Å, 1 Ta at 2.00 Å, 4 Ba at 2.90 Å
3) C2/c, 131.8 Å³ per formula unit, relative energy 3.7 kJ/mol
   Ba: 12 O at 2.75–2.96 Å
   Ta: 6 O at 1.92–2.06 Å
   Mn: 6 O at 1.95–2.22 Å
   O: 1 Ta at 1.92 Å, 1 Mn at 2.22 Å, 4 Ba at 2.75–2.89 Å
   O: 1 Mn at 1.97 Å, 1 Ta at 2.06 Å, 4 Ba at 2.79–2.96 Å
   O: 1 Mn at 1.95 Å, 1 Ta at 2.00 Å, 4 Ba at 2.85–2.93 Å


## Ba2NbVO6 polymorphs

1) P4_2/mnm, 130.4 Å³ per formula unit, relative energy 0.4 kJ/mol; a = 5.705 Å, c = 8.014 Å
   Ba (0.000, 0.500, 0.250): 12 O at 2.84 Å
   Nb (0.000, 0.000, 0.000): 6 O at 1.97–2.01 Å
   V (0.500, 0.500, 0.000): 6 O at 2.01–2.06 Å
   O (0.751, 0.751, 0.000): 1 Nb at 2.01 Å, 1 V at 2.02 Å, 4 Ba at 2.84 Å
   O (0.255, 0.255, 0.500): 1 Nb at 1.97 Å, 1 V at 2.06 Å, 4 Ba at 2.84 Å
   O (0.000, 0.000, 0.751): 1 Nb at 2.00 Å, 1 V at 2.01 Å, 4 Ba at 2.85 Å
2) C2/c, 130.5 Å³ per formula unit, relative energy 0.0 kJ/mol; a = 9.835 Å, b = 5.707 Å, c = 9.840 Å, β = 109.1 °
   Ba (0.875, 0.749, 0.875): 12 O at 2.83–2.87 Å
   Nb (0.500, 0.750, 0.750): 6 O at 1.96–2.02 Å
   V (0.750, 0.750, 0.500): 6 O at 2.01–2.07 Å
   O (0.623, 0.991, 0.873): 1 Nb at 1.96 Å, 1 V at 2.07 Å, 4 Ba at 2.83–2.85 Å
   O (0.624, 0.503, 0.374): 1 V at 2.01 Å, 1 Nb at 2.02 Å, 4 Ba at 2.83–2.86 Å
   O (0.625, 0.746, 0.625): 1 Nb at 2.00 Å, 1 V at 2.01 Å, 4 Ba at 2.84–2.87 Å


## Ba2NdMoO6 polymorphs (±7 meV/atom)

a) P-1, 152.5 Å³ per formula unit, energy above the lowest 0 meV/atom; a = 5.953 Å, b = 5.953 Å, c = 5.999 Å, α = 119.3 °, β = 119.3 °, γ = 90.8 °
   Ba (0.249, 0.749, 0.497): 12 O at 2.76–3.28 Å
   Nd (0.000, 0.000, 0.000): 6 O at 2.29–2.33 Å
   Mo (0.500, 0.500, 0.000): 6 O at 1.91–2.01 Å
   O (0.734, 0.737, 0.467): 1 Mo at 2.01 Å, 1 Nd at 2.29 Å, 4 Ba at 2.96–3.00 Å
   O (0.682, 0.765, 0.997): 1 Mo at 1.91 Å, 1 Nd at 2.33 Å, 4 Ba at 2.80–3.28 Å
   O (0.775, 0.310, 0.002): 1 Mo at 2.00 Å, 1 Nd at 2.29 Å, 4 Ba at 2.76–3.27 Å
b) C2/m, 152.5 Å³ per formula unit, energy above the lowest 0 meV/atom; a = 8.364 Å, b = 8.605 Å, c = 5.953 Å, β = 134.6 °
   Ba (0.500, 0.752, 0.000): 12 O at 2.76–3.27 Å
   Nd (0.000, 0.000, 0.500): 6 O at 2.29–2.33 Å
   Mo (0.500, 0.000, 0.500): 6 O at 1.91–2.01 Å
   O (0.000, 0.734, 0.500): 1 Mo at 2.01 Å, 1 Nd at 2.29 Å, 4 Ba at 2.98 Å
   O (0.309, 0.000, 0.035): 1 Mo at 2.00 Å, 1 Nd at 2.29 Å, 4 Ba at 2.76–3.26 Å
   O (0.734, 0.500, 0.418): 1 Mo at 1.91 Å, 1 Nd at 2.33 Å, 4 Ba at 2.80–3.27 Å
c) Fm-3m, 153.2 Å³ per formula unit, energy above the lowest 6 meV/atom; a = 8.494 Å
   Ba (0.250, 0.250, 0.750): 12 O at 3.01 Å
   Nd (0.500, 0.000, 0.000): 6 O at 2.29 Å
   Mo (0.500, 0.500, 0.000): 6 O at 1.96 Å
   O (0.500, 0.731, 0.000): 1 Mo at 1.96 Å, 1 Nd at 2.29 Å, 4 Ba at 3.01 Å